## Crystal structure (computed, ±3 kJ/mol per atom)

KBaPO4
Space group Pnma (No. 62), 28 atoms in the conventional cell
Cell: a = 7.661 Å, b = 5.625 Å, c = 9.931 Å
K ×4 at 0.1608 0.2500 0.9145; neighbours 11 O at 2.83–3.41 Å
Ba ×4 at 0.9899 0.2500 0.3062; neighbours 9 O at 2.68–3.02 Å
P ×4 at 0.7365 0.2500 0.9177; neighbours 4 O at 1.54 Å
O ×4 at 0.3019 0.2500 0.4349; neighbours 1 P at 1.55 Å, 2 Ba at 2.71–2.79 Å, 3 K at 2.83–3.13 Å
O ×4 at 0.0350 0.2500 0.5850; neighbours 1 P at 1.54 Å, 3 Ba at 2.79–3.02 Å, 2 K at 2.87–3.41 Å
O ×8 at 0.8039 0.0253 0.8464; neighbours 1 P at 1.54 Å, 2 Ba at 2.68–2.76 Å, 3 K at 2.85–3.09 Å
Volume 107.0 Å³ per formula unit, formation energy -2036 kJ/mol